Crystal structures (calculated, ±3 kJ/mol per atom)

### LiFe2B2O6
Space group P1 (No. 1), 44 atoms in the conventional cell
Cell: a = 5.158 Å, b = 8.984 Å, c = 11.068 Å, α = 66.14 °, β = 77.24 °, γ = 89.78 °
Li ×1 at 0.9777 0.9763 0.3831; neighbours 5 O at 1.94–2.29 Å
Li ×1 at 0.7328 0.7560 0.1584; neighbours 4 O at 1.85–2.05 Å
Li ×1 at 0.0248 0.9961 0.6581; neighbours 4 O at 1.90–2.05 Å
Li ×1 at 0.2702 0.2797 0.1038; neighbours 4 O at 1.92–2.00 Å
Fe ×1 at 0.9842 0.6392 0.3824; neighbours 5 O at 1.89–2.09 Å
Fe ×1 at 0.7336 0.0683 0.8768; neighbours 5 O at 1.89–2.09 Å
Fe ×1 at 0.5405 0.8357 0.6347; neighbours 5 O at 1.94–2.19 Å
Fe ×1 at 0.7433 0.4420 0.1306; neighbours 5 O at 1.91–2.13 Å
Fe ×1 at 0.2256 0.5637 0.8760; neighbours 5 O at 1.87–2.15 Å
Fe ×1 at 0.4748 0.1511 0.3826; neighbours 5 O at 1.89–2.11 Å
Fe ×1 at 0.0306 0.3491 0.6343; neighbours 5 O at 1.88–2.13 Å
Fe ×1 at 0.2518 0.9418 0.1253; neighbours 5 O at 1.95–2.19 Å
B ×1 at 0.9707 0.3071 0.3820; neighbours 3 O at 1.37 Å
B ×1 at 0.7145 0.3927 0.8856; neighbours 3 O at 1.36–1.38 Å
B ×1 at 0.5199 0.1794 0.6326; neighbours 3 O at 1.33–1.41 Å
B ×1 at 0.7585 0.1023 0.1359; neighbours 3 O at 1.36–1.40 Å
B ×1 at 0.4875 0.8195 0.3723; neighbours 3 O at 1.35–1.39 Å
B ×1 at 0.2393 0.8951 0.8756; neighbours 3 O at 1.36–1.38 Å
B ×1 at 0.0381 0.6926 0.6201; neighbours 3 O at 1.37 Å
B ×1 at 0.2592 0.6044 0.1307; neighbours 3 O at 1.35–1.40 Å
O ×1 at 0.9887 0.9230 0.8573; neighbours 1 B at 1.36 Å, 1 Fe at 1.89 Å, 1 Li at 1.99 Å
O ×1 at 0.8499 0.2873 0.8379; neighbours 1 B at 1.38 Å, 2 Fe at 1.90–2.08 Å
O ×1 at 0.8548 0.4910 0.9226; neighbours 1 B at 1.38 Å, 2 Fe at 1.91–2.10 Å
O ×1 at 0.9265 0.8367 0.6004; neighbours 1 B at 1.37 Å, 2 Li at 1.90–2.17 Å, 1 Fe at 1.94 Å
O ×1 at 0.9395 0.5830 0.5789; neighbours 1 B at 1.38 Å, 2 Fe at 1.98–2.02 Å
O ×1 at 0.7654 0.1509 0.6694; neighbours 1 B at 1.41 Å, 1 Li at 1.95 Å, 2 Fe at 2.07–2.10 Å
O ×1 at 0.7344 0.3235 0.3414; neighbours 1 B at 1.38 Å, 2 Fe at 1.89–2.13 Å
O ×1 at 0.4449 0.3920 0.9053; neighbours 1 B at 1.36 Å, 1 Fe at 1.87 Å, 1 Li at 2.00 Å
O ×1 at 0.3712 0.7772 0.8435; neighbours 1 B at 1.38 Å, 2 Fe at 1.92–2.12 Å
O ×1 at 0.5750 0.9310 0.4155; neighbours 1 B at 1.39 Å, 2 Fe at 1.95–2.19 Å, 1 Li at 2.04 Å
O ×1 at 0.6499 0.7094 0.3522; neighbours 1 B at 1.35 Å, 1 Fe at 1.89 Å, 1 Li at 1.96 Å
O ×1 at 0.3670 0.9858 0.9238; neighbours 1 B at 1.38 Å, 2 Fe at 1.91–2.05 Å
O ×1 at 0.6643 0.9986 0.0862; neighbours 1 B at 1.39 Å, 1 Li at 2.05 Å, 2 Fe at 2.09 Å
O ×1 at 0.3825 0.3006 0.6426; neighbours 1 B at 1.33 Å, 1 Fe at 1.88 Å
O ×1 at 0.4246 0.0697 0.5864; neighbours 1 B at 1.41 Å, 2 Fe at 2.02–2.07 Å, 1 Li at 2.05 Å
O ×1 at 0.5857 0.2050 0.1725; neighbours 1 B at 1.40 Å, 1 Li at 1.95 Å, 2 Fe at 2.11 Å
O ×1 at 0.5198 0.6124 0.1309; neighbours 1 B at 1.35 Å, 1 Li at 1.85 Å, 1 Fe at 1.91 Å
O ×1 at 0.2556 0.6575 0.6765; neighbours 1 B at 1.38 Å, 2 Fe at 1.99–2.01 Å
O ×1 at 0.2377 0.8290 0.3431; neighbours 1 B at 1.39 Å, 1 Li at 1.99 Å, 2 Fe at 1.99–2.19 Å
O ×1 at 0.0588 0.4181 0.4235; neighbours 1 B at 1.37 Å, 2 Fe at 1.91–2.13 Å
O ×1 at 0.1131 0.1786 0.3806; neighbours 1 B at 1.37 Å, 1 Fe at 1.89 Å, 1 Li at 1.94 Å
O ×1 at 0.1475 0.4958 0.0914; neighbours 1 B at 1.39 Å, 1 Li at 2.00 Å, 2 Fe at 2.05–2.15 Å
O ×1 at 0.0934 0.7066 0.1729; neighbours 1 B at 1.40 Å, 1 Li at 1.94 Å, 2 Fe at 2.08 Å
O ×1 at 0.0117 0.0998 0.1533; neighbours 1 B at 1.36 Å, 2 Li at 1.92–2.29 Å, 1 Fe at 1.95 Å
Volume 113.8 Å³ per formula unit, formation energy -2317 kJ/mol

### Li2FeBO4
Space group Pc (No. 7), 16 atoms in the conventional cell
Cell: a = 4.717 Å, b = 5.034 Å, c = 7.678 Å, β = 127.66 °
Li ×2 at 0.2573 0.8484 0.7515; neighbours 4 O at 1.92–2.05 Å
Li ×2 at 0.5076 0.6878 0.5043; neighbours 4 O at 1.88–1.99 Å
Fe ×2 at 0.9996 0.6770 0.9982; neighbours 4 O at 1.86–1.89 Å
B ×2 at 0.7470 0.1788 0.7517; neighbours 4 O at 1.48 Å
O ×2 at 0.0488 0.3195 0.9528; neighbours 1 B at 1.49 Å, 1 Fe at 1.87 Å, 2 Li at 1.95–2.05 Å
O ×2 at 0.8495 0.8978 0.7589; neighbours 1 B at 1.48 Å, 1 Fe at 1.88 Å, 2 Li at 1.92–1.97 Å
O ×2 at 0.4282 0.1915 0.7460; neighbours 1 B at 1.48 Å, 1 Fe at 1.86 Å, 2 Li at 1.88–1.92 Å
O ×2 at 0.6552 0.3090 0.5483; neighbours 1 B at 1.49 Å, 1 Fe at 1.89 Å, 2 Li at 1.99–2.03 Å
Volume 72.2 Å³ per formula unit, formation energy -1761 kJ/mol